## Relaxed crystal structures (computed, ±0.05 eV per atom)

### SmV2IO9
Space group Pbcm (No. 57), 52 atoms in the conventional cell
Cell: a = 6.936 Å, b = 14.303 Å, c = 7.176 Å
Sm ×4; neighbours 9 O at 2.34–2.62 Å
V ×4; neighbours 5 O at 1.66–1.93 Å
V ×4; neighbours 5 O at 1.64–2.02 Å
I ×4; neighbours 3 O at 1.78–1.82 Å
O ×8; neighbours 1 I at 1.82 Å, 2 Sm at 2.45–2.62 Å
O ×4; neighbours 1 I at 1.78 Å, 1 Sm at 2.34 Å
O ×8; neighbours 1 V at 1.66 Å, 1 Sm at 2.48 Å
O ×4; neighbours 3 V at 1.91–2.02 Å
O ×4; neighbours 3 V at 1.91–1.93 Å
O ×4; neighbours 1 V at 1.64 Å, 1 Sm at 2.36 Å
O ×4; neighbours 1 V at 1.66 Å, 1 Sm at 2.47 Å
Volume 178.0 Å³ per formula unit, formation energy -28.33 eV per formula unit

### NaTbSi2O6
Space group P2_1/c (No. 14), 40 atoms in the conventional cell
Cell: a = 5.409 Å, b = 13.737 Å, c = 7.623 Å, β = 109.80 °
Na ×4; neighbours 6 O at 2.31–3.04 Å
Tb ×4; neighbours 7 O at 2.24–2.50 Å
Si ×4; neighbours 4 O at 1.59–1.64 Å
Si ×4; neighbours 4 O at 1.58–1.64 Å
O ×4; neighbours 2 Si at 1.64 Å, 1 Na at 2.32 Å
O ×4; neighbours 2 Si at 1.64 Å, 1 Tb at 2.48 Å
O ×4; neighbours 1 Si at 1.60 Å, 2 Tb at 2.25–2.50 Å, 1 Na at 2.86 Å
O ×4; neighbours 1 Si at 1.59 Å, 1 Tb at 2.30 Å, 2 Na at 2.38–2.74 Å
O ×4; neighbours 1 Si at 1.60 Å, 2 Tb at 2.24–2.47 Å
O ×4; neighbours 1 Si at 1.58 Å, 1 Tb at 2.26 Å, 2 Na at 2.31–3.04 Å
Volume 133.2 Å³ per formula unit, formation energy -32.67 eV per formula unit

### Mo3WTe2S6
Space group P3m1 (No. 156), 12 atoms in the conventional cell
Cell: a = 3.230 Å, c = 33.857 Å
Te ×1; neighbours 3 Mo at 2.67 Å, 6 Te at 3.23 Å
Te ×1; neighbours 3 Mo at 2.67 Å, 6 Te at 3.23 Å
Mo ×1; neighbours 6 S at 2.42 Å
Mo ×1; neighbours 6 S at 2.42 Å
Mo ×1; neighbours 6 Te at 2.67 Å, 6 Mo at 3.23 Å
W ×1; neighbours 6 S at 2.42 Å
S ×1; neighbours 3 Mo at 2.42 Å
S ×1; neighbours 3 Mo at 2.42 Å
S ×1; neighbours 3 W at 2.42 Å
S ×1; neighbours 3 Mo at 2.42 Å
S ×1; neighbours 3 W at 2.42 Å
S ×1; neighbours 3 Mo at 2.42 Å
Volume 306.0 Å³ per formula unit, formation energy -8.46 eV per formula unit

### Bi5IO7
Space group Ibca (No. 73), 104 atoms in the conventional cell
Cell: a = 5.329 Å, b = 16.215 Å, c = 22.859 Å
Bi ×16; neighbours 6 O at 2.14–2.77 Å, 1 I at 3.68 Å
Bi ×16; neighbours 4 O at 2.10–2.68 Å, 1 I at 3.75 Å
Bi ×8; neighbours 4 O at 2.15–2.22 Å, 2 I at 3.71 Å
I ×8; neighbours 6 Bi at 3.68–3.75 Å
O ×16; neighbours 4 Bi at 2.15–2.77 Å
O ×16; neighbours 3 Bi at 2.10–2.48 Å
O ×16; neighbours 3 Bi at 2.11–2.68 Å
O ×8; neighbours 4 Bi at 2.14–2.43 Å
Volume 246.9 Å³ per formula unit, formation energy -15.10 eV per formula unit

### La7V2BO17
Space group P2_1/c (No. 14), 108 atoms in the conventional cell
Cell: a = 7.007 Å, b = 18.094 Å, c = 13.808 Å, β = 113.54 °
La ×4; neighbours 7 O at 2.34–2.61 Å
La ×4; neighbours 9 O at 2.29–3.20 Å
La ×4; neighbours 8 O at 2.36–3.04 Å
La ×4; neighbours 9 O at 2.36–2.82 Å
La ×4; neighbours 7 O at 2.36–2.66 Å
La ×4; neighbours 7 O at 2.37–2.63 Å
La ×4; neighbours 7 O at 2.33–2.67 Å
V ×4; neighbours 4 O at 1.69–1.73 Å
V ×4; neighbours 4 O at 1.67–1.74 Å
B ×4; neighbours 3 O at 1.37–1.41 Å
O ×4; neighbours 1 V at 1.71 Å, 2 La at 2.50–2.67 Å
O ×4; neighbours 1 B at 1.41 Å, 3 La at 2.46–2.61 Å
O ×4; neighbours 4 La at 2.29–2.52 Å
O ×4; neighbours 4 La at 2.34–2.41 Å
O ×4; neighbours 1 V at 1.73 Å, 3 La at 2.59–2.66 Å
O ×4; neighbours 1 V at 1.67 Å, 3 La at 2.61–3.20 Å
O ×4; neighbours 4 La at 2.40–2.52 Å
O ×4; neighbours 1 V at 1.73 Å, 3 La at 2.52–2.69 Å
O ×4; neighbours 4 La at 2.36–2.49 Å
O ×4; neighbours 1 V at 1.74 Å, 3 La at 2.49–2.59 Å
O ×4; neighbours 1 V at 1.69 Å, 2 La at 2.60–2.67 Å
O ×4; neighbours 4 La at 2.37–2.45 Å
O ×4; neighbours 1 V at 1.69 Å, 3 La at 2.49–3.04 Å
O ×4; neighbours 1 B at 1.38 Å, 3 La at 2.53–2.70 Å
O ×4; neighbours 1 B at 1.37 Å, 3 La at 2.63–2.66 Å
O ×4; neighbours 4 La at 2.33–2.92 Å
O ×4; neighbours 1 V at 1.70 Å, 2 La at 2.48–2.51 Å
Volume 401.2 Å³ per formula unit, formation energy -92.81 eV per formula unit

### Ga4BiAs3
Space group Amm2 (No. 38), 16 atoms in the conventional cell
Cell: a = 4.100 Å, b = 8.223 Å, c = 11.639 Å
Ga ×2; neighbours 2 As at 2.44 Å, 2 Bi at 2.61 Å
Ga ×4; neighbours 3 As at 2.47 Å, 1 Bi at 2.64 Å
Ga ×2; neighbours 4 As at 2.51–2.52 Å
Bi ×2; neighbours 4 Ga at 2.61–2.64 Å
As ×2; neighbours 4 Ga at 2.47–2.51 Å
As ×4; neighbours 4 Ga at 2.44–2.52 Å
Volume 196.2 Å³ per formula unit, formation energy -2.29 eV per formula unit